Crystal structure (calculated, machine-learned potential, ±0.03 eV/atom)

### Y2ClO2
Space group P-3m1 (No. 164), 5 atoms in the conventional cell
Cell: a = 3.831 Å, c = 6.686 Å
Y ×2 at 0.6667 0.3333 0.3121; neighbours 4 O at 2.22–2.28 Å, 3 Cl at 3.04 Å
Cl ×1 at 0.0000 0.0000 0.0000; neighbours 6 Y at 3.04 Å
O ×2 at 0.6667 0.3333 0.6527; neighbours 4 Y at 2.22–2.28 Å
Volume 85.0 Å³ per formula unit, formation energy -3.259 eV/atom
Same arrangement of atoms: Ce2SeO2, La2SeO2, Dy2SeO2